Crystal structures (computed, ±0.07 eV per atom)

TaRu2Al
Space group Fm-3m (No. 225), 16 atoms in the conventional cell
Cell: a = 6.126 Å
Ta ×4; neighbours 8 Ru at 2.65 Å, 6 Al at 3.06 Å
Al ×4; neighbours 8 Ru at 2.65 Å, 6 Ta at 3.06 Å
Ru ×8; neighbours 4 Al at 2.65 Å, 4 Ta at 2.65 Å, 6 Ru at 3.06 Å
Volume 57.5 Å³ per formula unit, formation energy -3.11 eV per formula unit

Tb3Ru4Al12
Space group P6_3/mmc (No. 194), 38 atoms in the conventional cell
Cell: a = 8.756 Å, c = 9.509 Å
Tb ×6; neighbours 11 Al at 2.92–3.19 Å, 6 Ru at 3.35–3.76 Å, 2 Tb at 3.70 Å
Al ×6; neighbours 2 Ru at 2.55 Å, 8 Al at 2.77–2.98 Å, 2 Tb at 3.02 Å
Al ×12; neighbours 3 Ru at 2.57–2.66 Å, 6 Al at 2.73–2.97 Å, 3 Tb at 3.13–3.19 Å
Al ×4; neighbours 3 Ru at 2.53 Å, 6 Al at 2.73–2.98 Å, 3 Tb at 3.09 Å
Al ×2; neighbours 2 Ru at 2.38 Å, 3 Tb at 2.92 Å, 6 Al at 2.97 Å
Ru ×2; neighbours 8 Al at 2.38–2.57 Å, 6 Tb at 3.76 Å
Ru ×6; neighbours 8 Al at 2.53–2.66 Å, 4 Tb at 3.35 Å
Volume 315.6 Å³ per formula unit, formation energy -12.95 eV per formula unit

TbRu2Al10
Space group Cmcm (No. 63), 52 atoms in the conventional cell
Cell: a = 9.027 Å, b = 10.188 Å, c = 9.086 Å
Tb ×4; neighbours 16 Al at 3.13–3.67 Å, 4 Ru at 3.44 Å
Al ×8; neighbours 6 Al at 2.61–2.82 Å, 2 Ru at 2.63 Å, 1 Tb at 3.13 Å
Al ×8; neighbours 2 Ru at 2.56 Å, 8 Al at 2.70–2.86 Å, 2 Tb at 3.31 Å
Al ×8; neighbours 8 Al at 2.61–2.90 Å, 2 Ru at 2.61 Å, 2 Tb at 3.19 Å
Al ×8; neighbours 2 Ru at 2.56 Å, 8 Al at 2.64–2.86 Å, 2 Tb at 3.14–3.67 Å
Al ×8; neighbours 7 Al at 2.64–2.90 Å, 2 Ru at 2.73 Å, 1 Tb at 3.15 Å
Ru ×8; neighbours 10 Al at 2.56–2.73 Å, 2 Tb at 3.44 Å
Volume 208.9 Å³ per formula unit, formation energy -6.89 eV per formula unit

URu2Al10
Space group Cmcm (No. 63), 52 atoms in the conventional cell
Cell: a = 8.984 Å, b = 10.205 Å, c = 9.093 Å
U ×4; neighbours 16 Al at 3.14–3.62 Å, 4 Ru at 3.45 Å
Al ×8; neighbours 2 Ru at 2.56 Å, 8 Al at 2.70–2.86 Å, 2 U at 3.28 Å
Al ×8; neighbours 6 Al at 2.62–2.82 Å, 2 Ru at 2.63 Å, 1 U at 3.16 Å
Al ×8; neighbours 2 Ru at 2.61 Å, 8 Al at 2.62–2.90 Å, 2 U at 3.16–3.21 Å
Al ×8; neighbours 2 Ru at 2.57 Å, 8 Al at 2.64–2.84 Å, 2 U at 3.18–3.62 Å
Al ×8; neighbours 7 Al at 2.64–2.90 Å, 2 Ru at 2.73 Å, 1 U at 3.14 Å
Ru ×8; neighbours 10 Al at 2.56–2.73 Å, 2 U at 3.45 Å
Volume 208.4 Å³ per formula unit, formation energy -5.95 eV per formula unit

URuAl
Space group P-62m (No. 189), 9 atoms in the conventional cell
Cell: a = 6.777 Å, c = 4.117 Å
U ×3; neighbours 6 Ru at 2.87–3.91 Å, 6 Al at 3.11–3.23 Å, 6 U at 3.51–4.12 Å
Al ×3; neighbours 4 Ru at 2.60–2.66 Å, 2 Al at 2.75 Å, 6 U at 3.11–3.23 Å
Ru ×2; neighbours 3 Al at 2.66 Å, 6 U at 2.89 Å
Ru ×1; neighbours 6 Al at 2.60 Å, 6 U at 2.87–3.91 Å
Volume 54.6 Å³ per formula unit, formation energy -1.34 eV per formula unit

WRu2Al
Space group Fm-3m (No. 225), 16 atoms in the conventional cell
Cell: a = 6.076 Å
Al ×4; neighbours 8 Ru at 2.63 Å, 6 W at 3.04 Å
Ru ×8; neighbours 4 W at 2.63 Å, 4 Al at 2.63 Å, 6 Ru at 3.04 Å
W ×4; neighbours 8 Ru at 2.63 Å, 6 Al at 3.04 Å
Volume 56.1 Å³ per formula unit, formation energy -1.29 eV per formula unit